Relaxed crystal structure (calculated, machine-learned potential, ±5 kJ/mol per atom)

Pr3Pt3Bi4
Space group I-43d (No. 220), 40 atoms in the conventional cell
Cell: a = 9.984 Å
Pr ×12 at 0.5000 0.7500 0.3750; neighbours 4 Pt at 3.06 Å, 8 Bi at 3.43–3.48 Å, 8 Pr at 4.67 Å
Bi ×16 at 0.1647 0.1647 0.1647; neighbours 3 Pt at 2.80 Å, 6 Pr at 3.43–3.48 Å
Pt ×12 at 0.0000 0.2500 0.3750; neighbours 4 Bi at 2.80 Å, 4 Pr at 3.06 Å
Volume 248.8 Å³ per formula unit, formation energy -946 kJ/mol

* * *

Relaxed crystal structures (±0.05 eV/atom)

### LuAuGe
Space group P6_3mc (No. 186), 6 atoms in the conventional cell
Cell: a = 4.357 Å, c = 7.066 Å
Lu ×2; neighbours 6 Au at 2.90–3.27 Å, 6 Ge at 2.90–3.26 Å, 8 Lu at 3.53–4.36 Å
Ge ×2; neighbours 4 Au at 2.59–2.90 Å, 6 Lu at 2.90–3.26 Å
Au ×2; neighbours 4 Ge at 2.59–2.90 Å, 6 Lu at 2.90–3.27 Å
Volume 58.1 Å³ per formula unit, formation energy -0.830 eV/atom

---

### Ba7B4Se13
Space group C2/c (No. 15), 96 atoms in the conventional cell
Cell: a = 10.436 Å, b = 24.938 Å, c = 10.436 Å, β = 90.09 °
Ba ×8; neighbours 8 Se at 3.23–3.44 Å
Ba ×8; neighbours 8 Se at 3.21–3.50 Å
Ba ×4; neighbours 9 Se at 3.17–3.53 Å
Ba ×4; neighbours 8 Se at 3.32–3.42 Å
Ba ×4; neighbours 8 Se at 3.29–3.38 Å
B ×8; neighbours 3 Se at 1.94–1.98 Å
B ×8; neighbours 3 Se at 1.94–1.99 Å
Se ×8; neighbours 1 B at 1.99 Å, 5 Ba at 3.28–3.48 Å
Se ×4; neighbours 5 Ba at 3.17–3.23 Å
Se ×8; neighbours 1 B at 1.95 Å, 4 Ba at 3.21–3.42 Å
Se ×8; neighbours 1 B at 1.98 Å, 5 Ba at 3.30–3.49 Å
Se ×8; neighbours 1 B at 1.94 Å, 4 Ba at 3.31–3.53 Å
Se ×8; neighbours 1 B at 1.95 Å, 4 Ba at 3.23–3.50 Å
Se ×8; neighbours 1 B at 1.94 Å, 4 Ba at 3.29–3.42 Å
Volume 679.0 Å³ per formula unit, formation energy -1.546 eV/atom